## Relaxed crystal structure (calculated, from a machine-learned potential, ±3 kJ/mol per atom)

Li9Co5Mn2O16
Space group P2/m (No. 10), 32 atoms in the conventional cell
Cell: a = 9.554 Å, b = 2.814 Å, c = 9.776 Å, β = 99.81 °
Li ×2 at 0.2444 0.0000 0.3625; neighbours 6 O at 1.89–2.21 Å
Li ×2 at 0.7525 0.5000 0.3599; neighbours 6 O at 2.00–2.18 Å
Li ×2 at 0.2202 0.5000 0.1060; neighbours 6 O at 1.88–2.41 Å
Li ×2 at 0.7625 0.0000 0.1164; neighbours 6 O at 1.87–2.27 Å
Li ×1 at 0.0000 0.0000 0.0000; neighbours 6 O at 2.02–2.05 Å
Mn ×1 at 0.0000 0.0000 0.5000; neighbours 6 O at 1.89–1.91 Å, 2 Mn at 2.81 Å
Mn ×1 at 0.5000 0.5000 0.5000; neighbours 6 O at 1.90–1.92 Å, 2 Mn at 2.81 Å
Co ×2 at 0.9986 0.5000 0.2443; neighbours 6 O at 1.83–2.05 Å
Co ×2 at 0.4964 0.0000 0.2479; neighbours 6 O at 1.88–1.97 Å
Co ×1 at 0.5000 0.5000 0.0000; neighbours 6 O at 1.91 Å
O ×2 at 0.1121 0.5000 0.4419; neighbours 2 Mn at 1.91 Å, 1 Co at 2.05 Å, 3 Li at 2.12 Å
O ×2 at 0.6094 0.0000 0.4364; neighbours 2 Mn at 1.92 Å, 1 Co at 1.97 Å, 3 Li at 2.18–2.21 Å
O ×2 at 0.1119 0.0000 0.1951; neighbours 2 Co at 1.89 Å, 4 Li at 1.89–2.03 Å
O ×2 at 0.6026 0.5000 0.1862; neighbours 3 Co at 1.89–1.91 Å, 3 Li at 2.03–2.27 Å
O ×2 at 0.1210 0.5000 0.9226; neighbours 1 Co at 1.83 Å, 5 Li at 1.87–2.05 Å
O ×2 at 0.6075 0.0000 0.9339; neighbours 3 Co at 1.88–1.92 Å, 3 Li at 2.12–2.25 Å
O ×2 at 0.1110 0.0000 0.6800; neighbours 1 Mn at 1.89 Å, 2 Co at 1.97 Å, 3 Li at 2.00–2.15 Å
O ×2 at 0.6107 0.5000 0.6807; neighbours 1 Mn at 1.90 Å, 2 Co at 1.94 Å, 3 Li at 2.07–2.41 Å
Volume 259.0 Å³ per formula unit, formation energy -5712 kJ/mol